Reaction energies between solids at 0 K (calculated, from a machine-learned potential)

2 Al2Se3 + Hf3N4 = 4 AlN + 3 HfSe2
Formation energies (kJ/mol): Al2Se3 -508.5; Hf3N4 -1191.0; AlN -314.6; HfSe2 -444.5.
ΔE = 4×(-314.6) + 3×(-444.5) − 2×(-508.5) − 1×(-1191.0) ≈ -384 ± 60 kJ/mol

AlBr3 + GaN = AlN + GaBr3
Formation energies (kJ/mol): AlBr3 -497; GaN -132; AlN -315; GaBr3 -373.
ΔE = 1×(-315) + 1×(-373) − 1×(-497) − 1×(-132) = -59 ± 20 kJ/mol

CaF2 + BaCl2 = CaCl2 + BaF2
Formation energies (kJ/mol): CaF2 -1233; BaCl2 -865; CaCl2 -801; BaF2 -1214.
ΔE = 1×(-801) + 1×(-1214) − 1×(-1233) − 1×(-865) = 83 ± 4 kJ/mol